## Mixtures of solids and their lowest-energy products at 0 K (computed)

Ir2S3 + 3 Zn -> 2 Ir + 3 ZnS   -93 ± 6 kcal/mol
DyCl3 + LaCl3: no products of lower energy found
Pm2O3 + Zn: no products of lower energy found
3 NiSe + 10 CeSe2 -> Ce10Se19 + Ni3Se4   -1 ± 20 kcal/mol
CeF4 + RuF3: no products of lower energy found
TbI3 + Y -> Tb + YI3   -12 ± 2 kcal/mol
BeO + Ni: no products of lower energy found
TbCl3 + Pd: no products of lower energy found
3 HgO + 2 Rh -> 3 Hg + Rh2O3   -35 ± 4 kcal/mol
BeSe + 2 K -> Be + K2Se   -40 ± 4 kcal/mol